Crystal structure (calculated, from a machine-learned potential, ±0.7 kcal/mol per atom)

CdSnF6
Space group R-3 (No. 148), 24 atoms in the conventional cell
Cell: a = 5.282 Å, c = 14.717 Å
Cd ×3; neighbours 6 F at 2.21 Å
Sn ×3; neighbours 6 F at 1.95 Å
F ×18; neighbours 1 Sn at 1.95 Å, 1 Cd at 2.21 Å
Volume 118.5 Å³ per formula unit, formation energy -482 kcal/mol
Same arrangement of atoms: ZnSnF6, ZnBiF6, LiRhF6, MnPtF6